## Relaxed crystal structure (calculated, from a machine-learned potential, ±0.03 eV per atom)

YbBi2BrO4
Space group P4/mmm (No. 123), 8 atoms in the conventional cell
Cell: a = 3.829 Å, c = 9.084 Å
Yb ×1 at 0.5000 0.5000 0.0000; neighbours 8 O at 2.34 Å
Bi ×2 at 0.0000 0.0000 0.7295; neighbours 4 O at 2.21 Å, 4 Br at 3.42 Å
Br ×1 at 0.5000 0.5000 0.5000; neighbours 8 Bi at 3.42 Å
O ×4 at 0.5000 0.0000 0.1479; neighbours 2 Bi at 2.21 Å, 2 Yb at 2.34 Å
Volume 133.2 Å³ per formula unit, formation energy -16.41 eV per formula unit